Mixtures of solids and their lowest-energy products at 0 K (calculated)

ThSe2 + IrSe2: no products of lower energy found
5 BN + 5 Sm -> SmB4 + 3 SmN + SmBN2   -134 ± 30 kcal/mol
Li3N + TbN: no products of lower energy found
ScN + Ta: no products of lower energy found
ZnBr2 + Ru: no products of lower energy found
SrCl2 + ErCl3: no products of lower energy found
YI3 + 3 Pm -> Y + 3 PmI   -3 ± 3 kcal/mol
Bi2Se3 + TiSe2: no products of lower energy found


Isostructural ThE2Si2, E = Fe, Co, Ni and Cu, I4/mmm (No. 139) (±6 kJ/mol per atom)

- ThFe2Si2: a 4.043 Å, c 9.612 Å, volume per formula unit 78.5 Å³, E–Si distance 2.30 Å, energy of formation −324 kJ/mol
- ThCo2Si2: a 4.003 Å, c 9.720 Å, volume per formula unit 77.9 Å³, E–Si distance 2.31 Å, energy of formation −393 kJ/mol
- ThNi2Si2: a 4.058 Å, c 9.532 Å, volume per formula unit 78.5 Å³, E–Si distance 2.33 Å, energy of formation −428 kJ/mol
- ThCu2Si2: a 4.082 Å, c 9.843 Å, volume per formula unit 82.0 Å³, E–Si distance 2.40 Å, energy of formation −293 kJ/mol


Isostructural ThZ2Si2, Z = Ni, Pd and Pt, I4/mmm (No. 139)

| compound | a (Å) | c (Å) | volume per formula unit (Å³) | formation energy (kJ/mol) |
| --- | --- | --- | --- | --- |
| ThNi2Si2 | 4.058 | 9.532 | 78.5 | -428 |
| ThPd2Si2 | 4.183 | 9.975 | 87.2 | -482 |
| ThPt2Si2 | 4.210 | 9.905 | 87.8 | -500 |


Isostructural ThGSi3, G = Co, Rh and Ir, I4mm (No. 107) (±0.07 eV per atom)

| compound | a (Å) | c (Å) | volume per formula unit (Å³) | G–Si distance (Å) | formation energy (eV per formula unit) |
| --- | --- | --- | --- | --- | --- |
| ThCoSi3 | 4.149 | 9.441 | 81.2 | 2.26 | -3.38 |
| ThRhSi3 | 4.245 | 9.595 | 86.5 | 2.36 | -4.10 |
| ThIrSi3 | 4.255 | 9.618 | 87.0 | 2.36 | -4.13 |


ThNiSn polymorphs (±7 meV/atom)

A) F-43m, 83.5 Å³ per formula unit, energy above the lowest 1094 meV/atom; a = 6.937 Å
   Th (0.500, 0.500, 0.500): 4 Sn at 3.00 Å, 4 Ni at 3.00 Å, 12 Th at 4.91 Å
   Ni (0.250, 0.750, 0.750): 4 Th at 3.00 Å
   Sn (0.250, 0.250, 0.750): 4 Th at 3.00 Å
B) F-43m, 69.0 Å³ per formula unit, energy above the lowest 0 meV/atom; a = 6.512 Å
   Th (0.500, 0.500, 0.500): 4 Ni at 2.82 Å, 6 Sn at 3.26 Å, 12 Th at 4.60 Å
   Ni (0.250, 0.250, 0.750): 4 Th at 2.82 Å, 4 Sn at 2.82 Å
   Sn (0.000, 0.000, 0.000): 4 Ni at 2.82 Å, 6 Th at 3.26 Å


Th5Sn4 polymorphs (±6 kJ/mol)

A) Pnma, 268.0 Å³ per formula unit, energy above the lowest 29.7 kJ/mol; a = 8.201 Å, b = 15.732 Å, c = 8.309 Å
   Th (0.140, 0.624, 0.168): 6 Sn at 3.09–3.28 Å, 10 Th at 3.58–4.60 Å
   Th (0.990, 0.596, 0.680): 7 Sn at 3.24–3.62 Å, 11 Th at 3.83–4.84 Å
   Th (0.319, 0.750, 0.500): 6 Sn at 3.15–3.42 Å, 8 Th at 3.58–3.93 Å
   Sn (0.198, 0.460, 0.965): 8 Th at 3.09–3.62 Å
   Sn (0.944, 0.750, 0.392): 1 Sn at 2.96 Å, 8 Th at 3.17–3.42 Å
   Sn (0.188, 0.750, 0.856): 1 Sn at 2.96 Å, 8 Th at 3.15–3.48 Å

B) P6_3/mcm, 260.8 Å³ per formula unit, energy above the lowest 0.0 kJ/mol; a = 9.612 Å, c = 6.519 Å
   Th (0.333, 0.667, 0.000): 8 Th at 3.26–3.87 Å, 6 Sn at 3.41 Å
   Th (0.277, 0.000, 0.250): 7 Sn at 3.12–3.42 Å, 10 Th at 3.87–4.61 Å
   Sn (0.000, 0.000, 0.000): 6 Th at 3.12 Å, 2 Sn at 3.26 Å
   Sn (0.616, 0.000, 0.250): 9 Th at 3.27–3.42 Å


Sr3Th polymorphs (±7 meV/atom)

a) Fm-3m, 176.6 Å³ per formula unit, relative energy 0 meV/atom
   Sr: 4 Th at 3.86 Å, 10 Sr at 3.86–4.45 Å
   Sr: 8 Sr at 3.86 Å, 6 Th at 4.45 Å
   Th: 14 Sr at 3.86–4.45 Å

b) I4/mmm, 179.9 Å³ per formula unit, relative energy 12 meV/atom
   Sr: 4 Th at 3.92 Å, 8 Sr at 3.92–4.17 Å
   Sr: 8 Sr at 3.92 Å, 4 Th at 4.17 Å
   Th: 12 Sr at 3.92–4.17 Å


ThTaN3 polymorphs (±3 kJ/mol)

a) Pnma, 64.8 Å³ per formula unit, relative energy 0.0 kJ/mol; a = 5.716 Å, b = 8.018 Å, c = 5.653 Å
   Th (0.540, 0.750, 0.507): 10 N at 2.37–3.33 Å
   Ta (0.500, 0.500, 0.000): 6 N at 2.07–2.09 Å
   N (0.975, 0.750, 0.408): 2 Ta at 2.08 Å, 4 Th at 2.37–3.33 Å
   N (0.796, 0.549, 0.794): 2 Ta at 2.07–2.09 Å, 3 Th at 2.41–2.84 Å
b) Imma, 64.7 Å³ per formula unit, relative energy 9.0 kJ/mol; a = 5.665 Å, b = 7.981 Å, c = 5.723 Å
   Th (0.000, 0.750, 0.013): 12 N at 2.35–3.37 Å
   Ta (0.500, 0.000, 0.000): 6 N at 2.07 Å
   N (0.500, 0.750, 0.897): 2 Ta at 2.08 Å, 4 Th at 2.35–3.37 Å
   N (0.750, 0.058, 0.750): 2 Ta at 2.07 Å, 4 Th at 2.49–3.21 Å
c) Pm-3m, 65.5 Å³ per formula unit, relative energy 114.8 kJ/mol; a = 4.031 Å
   Th (0.500, 0.500, 0.500): 12 N at 2.85 Å
   Ta (0.000, 0.000, 0.000): 6 N at 2.02 Å
   N (0.000, 0.500, 0.000): 2 Ta at 2.02 Å, 4 Th at 2.85 Å